# Crystal structures (calculated, from a machine-learned potential, ±1.5 kcal/mol per atom)

CuY2Te2S2O14
Space group P-1 (No. 2), 21 atoms in the conventional cell
Cell: a = 5.141 Å, b = 7.789 Å, c = 8.066 Å, α = 62.44 °, β = 74.00 °, γ = 85.15 °
Y ×2 at 0.9326 0.7497 0.9807
Cu ×1 at 0.0000 0.0000 0.5000
Te ×2 at 0.4922 0.7279 0.6542
S ×2 at 0.2560 0.7462 0.2524
O ×2 at 0.1478 0.5835 0.2414
O ×2 at 0.1382 0.7452 0.4385
O ×2 at 0.5516 0.7392 0.2170
O ×2 at 0.1781 0.9211 0.0934
O ×2 at 0.2549 0.5591 0.8897
O ×2 at 0.7297 0.8125 0.7443
O ×2 at 0.2536 0.9281 0.6581
Volume 274.9 Å³ per formula unit, formation energy -1016 kcal/mol

NdBi15Ti12O48
Space group P1 (No. 1), 76 atoms in the conventional cell
Cell: a = 5.419 Å, b = 10.766 Å, c = 16.589 Å, α = 89.99 °, β = 80.67 °, γ = 89.86 °
Nd: neighbours 12 O at 2.40–3.31 Å
Ti: neighbours 6 O at 1.74–2.41 Å
Bi: neighbours 6 to 8 O at 2.18–2.86 Å
O: neighbours 0 to 2 Ti at 1.74–2.41 Å, 0 to 4 Bi at 2.18–2.86 Å, 0 to 2 Nd at 2.40–3.31 Å
Volume 955.0 Å³ per formula unit, formation energy -4049 kcal/mol

UAu2
Space group P6/mmm (No. 191), 3 atoms in the conventional cell
Cell: a = 4.789 Å, c = 3.014 Å
U ×1 at 0.0000 0.0000 0.0000
Au ×2 at 0.3333 0.6667 0.5000
Volume 59.9 Å³ per formula unit, formation energy -28 kcal/mol